# Crystal structure (calculated, from a machine-learned potential, ±5 kJ/mol per atom)

Ce5Ge3C
Space group P6_3/mcm (No. 193), 18 atoms in the conventional cell
Cell: a = 8.810 Å, c = 6.493 Å
Ce ×4 at 0.6667 0.3333 0.0000
Ce ×6 at 0.7741 0.7741 0.7500
Ge ×6 at 0.4030 0.4030 0.7500
C ×2 at 0.0000 0.0000 0.0000
Volume 218.2 Å³ per formula unit, formation energy -646 kJ/mol

* * *

# Crystal structures (±0.05 eV/atom)

CeMnGe
Space group P4/nmm (No. 129), 6 atoms in the conventional cell, origin choice 2
Cell: a = 4.186 Å, c = 7.303 Å
Ce ×2 at 0.2500 0.2500 0.3382; neighbours 5 Ge at 3.09–3.25 Å, 4 Mn at 3.24 Å, 8 Ce at 3.79–4.19 Å
Mn ×2 at 0.2500 0.7500 0.0000; neighbours 4 Ge at 2.62 Å, 4 Mn at 2.96 Å, 4 Ce at 3.24 Å
Ge ×2 at 0.2500 0.2500 0.7831; neighbours 4 Mn at 2.62 Å, 5 Ce at 3.09–3.25 Å
Volume 64.0 Å³ per formula unit, formation energy -0.625 eV/atom
Same arrangement of atoms: SmMnSi, NaZnP, TbMnSi

---

Co
Space group P6_3/mmc (No. 194), 4 atoms in the conventional cell
Cell: a = 2.484 Å, c = 8.067 Å
Co ×2 at 0.0000 0.0000 0.0000; neighbours 12 Co at 2.47 Å
Co ×2 at 0.3333 0.6667 0.2500; neighbours 12 Co at 2.47 Å
Volume 10.8 Å³ per formula unit, formation energy 0.003 eV/atom
Same arrangement of atoms: Na, Ca, In, Al

---

Mg6BiTiO8
Space group P1 (No. 1), 16 atoms in the conventional cell
Cell: a = 4.045 Å, b = 4.081 Å, c = 11.808 Å, α = 91.00 °, β = 98.04 °, γ = 90.01 °
Mg ×1 at 0.9809 0.9961 0.5150; neighbours 6 O at 2.02–2.41 Å
Mg ×1 at 0.4849 0.4965 0.5222; neighbours 6 O at 1.99–2.26 Å
Mg ×1 at 0.9089 0.4872 0.3366; neighbours 5 O at 2.02–2.13 Å
Mg ×1 at 0.0631 0.5055 0.7087; neighbours 6 O at 2.03–2.22 Å
Mg ×1 at 0.4086 0.9873 0.3373; neighbours 5 O at 2.02–2.12 Å
Mg ×1 at 0.5575 0.0060 0.7079; neighbours 6 O at 2.02–2.21 Å
Ti ×1 at 0.0874 0.0088 0.8955; neighbours 5 O at 1.74–2.31 Å
Bi ×1 at 0.3068 0.5020 0.0787; neighbours 1 O at 2.24 Å
O ×1 at 0.9085 0.9873 0.3371; neighbours 5 Mg at 2.02–2.08 Å
O ×1 at 0.0653 0.0067 0.7214; neighbours 5 Mg at 2.02–2.41 Å, 1 Ti at 2.05 Å
O ×1 at 0.4057 0.4864 0.3290; neighbours 5 Mg at 2.02–2.26 Å
O ×1 at 0.5554 0.5051 0.6921; neighbours 5 Mg at 1.99–2.05 Å
O ×1 at 0.1452 0.5178 0.8895; neighbours 2 Ti at 2.02–2.09 Å, 1 Mg at 2.11 Å, 1 Bi at 2.24 Å
O ×1 at 0.9834 0.4964 0.5185; neighbours 6 Mg at 2.02–2.22 Å
O ×1 at 0.6559 0.0144 0.8915; neighbours 2 Ti at 1.74–2.31 Å, 1 Mg at 2.15 Å
O ×1 at 0.4826 0.9963 0.5190; neighbours 6 Mg at 2.02–2.21 Å
Volume 192.9 Å³ per formula unit, formation energy -2.707 eV/atom

---

NiBiO3
Space group P-1 (No. 2), 20 atoms in the conventional cell
Cell: a = 5.384 Å, b = 5.638 Å, c = 7.688 Å, α = 87.57 °, β = 89.77 °, γ = 87.94 °
Ni ×1 at 0.5000 0.0000 0.0000; neighbours 6 O at 2.01–2.24 Å
Ni ×1 at 0.0000 0.5000 0.0000; neighbours 6 O at 2.03–2.10 Å
Ni ×1 at 0.5000 0.0000 0.5000; neighbours 6 O at 2.05–2.12 Å
Ni ×1 at 0.0000 0.5000 0.5000; neighbours 6 O at 2.02–2.12 Å
Bi ×2 at 0.0077 0.9483 0.2310; neighbours 7 O at 2.14–2.80 Å
Bi ×2 at 0.5096 0.5568 0.7215; neighbours 6 O at 2.05–2.33 Å
O ×2 at 0.8536 0.5357 0.2504; neighbours 2 Bi at 2.05–2.50 Å, 2 Ni at 2.08–2.09 Å
O ×2 at 0.3924 0.9175 0.7602; neighbours 2 Ni at 2.01–2.12 Å, 2 Bi at 2.14–2.26 Å
O ×2 at 0.8366 0.8302 0.9715; neighbours 2 Ni at 2.03 Å, 2 Bi at 2.14–2.33 Å
O ×2 at 0.3187 0.6629 0.0869; neighbours 2 Bi at 2.08–2.56 Å, 2 Ni at 2.10–2.24 Å
O ×2 at 0.2171 0.2337 0.4087; neighbours 2 Ni at 2.02–2.08 Å, 2 Bi at 2.14–2.46 Å
O ×2 at 0.6698 0.3123 0.5429; neighbours 2 Ni at 2.05–2.12 Å, 3 Bi at 2.14–2.80 Å
Volume 58.2 Å³ per formula unit, formation energy -1.095 eV/atom

---

Ce2Ni3Si5
Space group Ibam (No. 72), 40 atoms in the conventional cell
Cell: a = 9.625 Å, b = 11.370 Å, c = 5.736 Å
Ce ×8 at 0.7618 0.3706 0.5000; neighbours 10 Si at 2.93–3.15 Å, 7 Ni at 3.06–3.37 Å, 4 Ce at 3.98–4.11 Å
Si ×8 at 0.3534 0.6095 0.0000; neighbours 3 Ni at 2.34–2.37 Å, 2 Si at 2.48 Å, 4 Ce at 2.93–3.10 Å
Si ×8 at 0.5000 0.2635 0.2500; neighbours 3 Ni at 2.32–2.69 Å, 2 Si at 2.48 Å, 4 Ce at 3.10–3.15 Å
Si ×4 at 0.0000 0.5000 0.2500; neighbours 4 Ni at 2.35 Å, 4 Ce at 3.08 Å
Ni ×8 at 0.6118 0.1335 0.5000; neighbours 5 Si at 2.32–2.35 Å, 5 Ce at 3.06–3.37 Å
Ni ×4 at 0.5000 0.5000 0.2500; neighbours 6 Si at 2.37–2.69 Å, 2 Ni at 2.87 Å, 4 Ce at 3.25 Å
Volume 156.9 Å³ per formula unit, formation energy -0.807 eV/atom

---

Sm2Mn2Fe13Al2
Space group C2/m (No. 12), 38 atoms in the conventional cell
Cell: a = 9.732 Å, b = 8.500 Å, c = 6.468 Å, β = 100.12 °
Sm ×4 at 0.8463 0.5000 0.1508; neighbours 16 Fe at 3.00–3.34 Å, 1 Al at 3.09 Å, 2 Mn at 3.35 Å, 3 Sm at 3.85–4.91 Å
Mn ×4 at 0.2500 0.7500 0.5000; neighbours 8 Fe at 2.44–2.47 Å, 2 Al at 2.60 Å, 2 Sm at 3.35 Å
Al ×4 at 0.6007 0.5000 0.3954; neighbours 1 Al at 2.57 Å, 10 Fe at 2.57–2.87 Å, 2 Mn at 2.60 Å, 1 Sm at 3.09 Å
Fe ×4 at 0.1599 0.5000 0.3453; neighbours 2 Mn at 2.44 Å, 6 Fe at 2.48–2.61 Å, 1 Al at 2.62 Å, 3 Sm at 3.09–3.27 Å
Fe ×8 at 0.9076 0.7502 0.8425; neighbours 7 Fe at 2.46–2.66 Å, 1 Mn at 2.46 Å, 1 Al at 2.62 Å, 3 Sm at 3.05–3.26 Å
Fe ×4 at 0.0000 0.6984 0.5000; neighbours 2 Mn at 2.47 Å, 7 Fe at 2.53–3.37 Å, 2 Al at 2.87 Å, 2 Sm at 3.00 Å
Fe ×8 at 0.1459 0.1477 0.7936; neighbours 8 Fe at 2.46–3.51 Å, 1 Mn at 2.46 Å, 2 Al at 2.79–2.83 Å, 2 Sm at 3.02 Å
Fe ×2 at 0.5000 0.5000 0.0000; neighbours 8 Fe at 2.46 Å, 2 Al at 2.57 Å, 2 Sm at 3.34 Å
Volume 263.3 Å³ per formula unit, formation energy -0.002 eV/atom

* * *

# Polymorphs of CeTiGe (±0.5 kcal/mol)

a) P4/nmm, 66.2 Å³ per formula unit, energy above the lowest 0.0 kcal/mol
   Ce: 5 Ge at 3.06–3.34 Å, 4 Ti at 3.44 Å, 8 Ce at 3.74–4.10 Å
   Ti: 4 Ge at 2.71 Å, 4 Ti at 2.90 Å, 4 Ce at 3.44 Å
   Ge: 4 Ti at 2.71 Å, 5 Ce at 3.06–3.34 Å

b) I4/mmm, 66.2 Å³ per formula unit, energy above the lowest 1.7 kcal/mol
   Ce: 5 Ge at 3.05–3.31 Å, 4 Ti at 3.46 Å, 8 Ce at 3.72–4.09 Å
   Ti: 4 Ge at 2.74 Å, 4 Ti at 2.89 Å, 4 Ce at 3.46 Å
   Ge: 4 Ti at 2.74 Å, 5 Ce at 3.05–3.31 Å

* * *

# Crystal structures (±0.05 eV per atom)

### Ce4Ge7
Space group C222_1 (No. 20), 44 atoms in the conventional cell
Cell: a = 5.960 Å, b = 13.948 Å, c = 11.902 Å
Ce ×8 at 0.7389 0.2442 0.3808; neighbours 11 Ge at 3.04–3.70 Å, 8 Ce at 3.97–4.40 Å
Ce ×4 at 0.0000 0.0048 0.2500; neighbours 10 Ge at 3.06–3.31 Å, 8 Ce at 4.00–4.24 Å
Ce ×4 at 0.5069 0.0000 0.0000; neighbours 10 Ge at 3.03–3.25 Å, 8 Ce at 3.97–4.24 Å
Ge ×4 at 0.5000 0.0581 0.2500; neighbours 2 Ge at 2.59 Å, 6 Ce at 3.07–3.35 Å
Ge ×8 at 0.7441 0.1720 0.1289; neighbours 3 Ge at 2.58 Å, 6 Ce at 3.05–3.24 Å
Ge ×8 at 0.8229 0.3517 0.1622; neighbours 2 Ge at 2.58–2.72 Å, 6 Ce at 3.03–3.70 Å
Ge ×8 at 0.5119 0.4117 0.0104; neighbours 3 Ge at 2.48–2.72 Å, 6 Ce at 3.05–3.31 Å
Volume 247.4 Å³ per formula unit, formation energy -9.09 eV per formula unit

### LiFe2B2O6
Space group P1 (No. 1), 44 atoms in the conventional cell
Cell: a = 5.096 Å, b = 8.932 Å, c = 10.012 Å, α = 89.32 °, β = 89.15 °, γ = 89.85 °
Li ×1 at 0.1453 0.1736 0.6606; neighbours 4 O at 1.91–2.04 Å
Li ×1 at 0.1861 0.1654 0.1684; neighbours 4 O at 1.89–2.04 Å
Li ×1 at 0.3282 0.3335 0.4053; neighbours 4 O at 1.94–2.00 Å
Li ×1 at 0.3331 0.3224 0.9189; neighbours 4 O at 1.90–2.04 Å
Fe ×1 at 0.1585 0.8300 0.6334; neighbours 5 O at 1.85–2.07 Å
Fe ×1 at 0.1922 0.5097 0.1324; neighbours 5 O at 1.99–2.17 Å
Fe ×1 at 0.3073 0.9894 0.8793; neighbours 5 O at 1.99–2.20 Å
Fe ×1 at 0.3395 0.6716 0.3745; neighbours 5 O at 1.84–2.06 Å
Fe ×1 at 0.6555 0.3510 0.6274; neighbours 5 O at 1.95–2.19 Å
Fe ×1 at 0.6665 0.9928 0.1252; neighbours 5 O at 1.82–2.03 Å
Fe ×1 at 0.8326 0.1486 0.3871; neighbours 5 O at 1.95–2.24 Å
Fe ×1 at 0.8395 0.5058 0.8813; neighbours 5 O at 1.82–2.03 Å
B ×1 at 0.1538 0.4991 0.6209; neighbours 3 O at 1.37 Å
B ×1 at 0.1529 0.8380 0.1325; neighbours 3 O at 1.34–1.40 Å
B ×1 at 0.3442 0.9969 0.3777; neighbours 3 O at 1.37 Å
B ×1 at 0.3503 0.6607 0.8743; neighbours 3 O at 1.34–1.40 Å
B ×1 at 0.6637 0.0037 0.6355; neighbours 3 O at 1.35–1.41 Å
B ×1 at 0.6843 0.3202 0.1221; neighbours 3 O at 1.37–1.39 Å
B ×1 at 0.8319 0.4954 0.3723; neighbours 3 O at 1.34–1.41 Å
B ×1 at 0.8144 0.1779 0.8788; neighbours 3 O at 1.37–1.40 Å
O ×1 at 0.1037 0.4951 0.3429; neighbours 1 B at 1.41 Å, 1 Li at 1.94 Å, 2 Fe at 2.02–2.15 Å
O ×1 at 0.0822 0.1735 0.8624; neighbours 1 B at 1.37 Å, 2 Li at 1.94–2.04 Å, 1 Fe at 2.01 Å
O ×1 at 0.2130 0.7829 0.8267; neighbours 1 B at 1.38 Å, 2 Fe at 1.99 Å
O ×1 at 0.2285 0.8703 0.4325; neighbours 1 B at 1.38 Å, 2 Fe at 1.95–2.07 Å
O ×1 at 0.2140 0.1313 0.3699; neighbours 1 B at 1.37 Å, 2 Li at 1.94–2.04 Å, 1 Fe at 1.95 Å
O ×1 at 0.2107 0.5336 0.9161; neighbours 1 B at 1.40 Å, 2 Fe at 1.95–2.17 Å, 1 Li at 1.99 Å
O ×1 at 0.2771 0.3641 0.6017; neighbours 1 B at 1.37 Å, 2 Li at 1.91–2.00 Å, 1 Fe at 1.95 Å
O ×1 at 0.2914 0.9672 0.0937; neighbours 1 B at 1.40 Å, 2 Fe at 1.96–2.15 Å, 1 Li at 2.00 Å
O ×1 at 0.2666 0.6308 0.5750; neighbours 1 B at 1.38 Å, 2 Fe at 1.96–2.06 Å
O ×1 at 0.2911 0.7168 0.1808; neighbours 1 B at 1.38 Å, 2 Fe at 1.99 Å
O ×1 at 0.4146 0.3235 0.1180; neighbours 1 B at 1.38 Å, 2 Li at 1.89–2.04 Å, 1 Fe at 2.02 Å
O ×1 at 0.3926 0.0056 0.6636; neighbours 1 B at 1.41 Å, 1 Li at 1.96 Å, 2 Fe at 2.00–2.20 Å
O ×1 at 0.5933 0.9873 0.3251; neighbours 1 B at 1.37 Å, 2 Fe at 2.00–2.03 Å
O ×1 at 0.6118 0.6632 0.8842; neighbours 1 B at 1.34 Å, 1 Fe at 1.82 Å
O ×1 at 0.6770 0.3080 0.8430; neighbours 1 B at 1.40 Å, 1 Li at 1.90 Å, 2 Fe at 2.00–2.19 Å
O ×1 at 0.7147 0.3628 0.4135; neighbours 1 B at 1.38 Å, 1 Li at 1.99 Å, 2 Fe at 2.02–2.16 Å
O ×1 at 0.6908 0.6225 0.3642; neighbours 1 B at 1.34 Å, 1 Fe at 1.84 Å
O ×1 at 0.6712 0.0607 0.9309; neighbours 1 B at 1.37 Å, 2 Fe at 2.03 Å
O ×1 at 0.8333 0.4380 0.0759; neighbours 1 B at 1.37 Å, 2 Fe at 2.03 Å
O ×1 at 0.8056 0.8768 0.6440; neighbours 1 B at 1.35 Å, 1 Fe at 1.85 Å
O ×1 at 0.7838 0.1370 0.5968; neighbours 1 B at 1.39 Å, 1 Li at 1.99 Å, 2 Fe at 2.04–2.11 Å
O ×1 at 0.8139 0.1917 0.1664; neighbours 1 B at 1.39 Å, 1 Li at 1.91 Å, 2 Fe at 1.98–2.24 Å
O ×1 at 0.8921 0.8343 0.1202; neighbours 1 B at 1.34 Å, 1 Fe at 1.82 Å
O ×1 at 0.9136 0.5035 0.6834; neighbours 1 B at 1.37 Å, 2 Fe at 1.99–2.01 Å
Volume 113.9 Å³ per formula unit, formation energy -23.92 eV per formula unit

### KS
Space group Fm-3m (No. 225), 8 atoms in the conventional cell
Cell: a = 6.389 Å
K ×4 at 0.0000 0.0000 0.0000; neighbours 6 S at 3.19 Å
S ×4 at 0.5000 0.0000 0.0000; neighbours 6 K at 3.19 Å
Volume 65.2 Å³ per formula unit, formation energy -0.83 eV per formula unit

### CeHSO5
Space group P2_1/c (No. 14), 32 atoms in the conventional cell
Cell: a = 4.501 Å, b = 12.511 Å, c = 7.053 Å, β = 111.48 °
Ce ×4 at 0.8379 0.0657 0.6978; neighbours 9 O at 2.41–2.75 Å
H ×4 at 0.7928 0.8444 0.5298; neighbours 1 O at 0.97 Å
S ×4 at 0.5976 0.1444 0.1154; neighbours 4 O at 1.45–1.50 Å
O ×4 at 0.5319 0.0936 0.2841; neighbours 1 S at 1.47 Å, 2 Ce at 2.63–2.75 Å
O ×4 at 0.3056 0.1659 0.9425; neighbours 1 S at 1.45 Å, 1 Ce at 2.51 Å
O ×4 at 0.8013 0.0689 0.0508; neighbours 1 S at 1.50 Å, 2 Ce at 2.55 Å
O ×4 at 0.7764 0.2431 0.1876; neighbours 1 S at 1.46 Å, 1 Ce at 2.41 Å
O ×4 at 0.7648 0.9129 0.4609; neighbours 1 H at 0.97 Å, 3 Ce at 2.45–2.54 Å
Volume 92.4 Å³ per formula unit, formation energy -19.08 eV per formula unit

### Ca2B2O5
Space group P2_1/c (No. 14), 36 atoms in the conventional cell
Cell: a = 3.536 Å, b = 6.326 Å, c = 19.222 Å, β = 92.47 °
Ca ×4 at 0.7866 0.4468 0.2106; neighbours 6 O at 2.31–2.40 Å
Ca ×4 at 0.2523 0.6915 0.0619; neighbours 7 O at 2.29–2.59 Å
B ×4 at 0.6639 0.9640 0.1565; neighbours 3 O at 1.36–1.42 Å
B ×4 at 0.6772 0.7504 0.4175; neighbours 3 O at 1.35–1.41 Å
O ×4 at 0.2589 0.3081 0.0152; neighbours 1 B at 1.35 Å, 3 Ca at 2.29–2.59 Å
O ×4 at 0.2662 0.3884 0.1350; neighbours 1 B at 1.36 Å, 3 Ca at 2.31–2.38 Å
O ×4 at 0.7894 0.7633 0.1478; neighbours 1 B at 1.36 Å, 3 Ca at 2.34–2.50 Å
O ×4 at 0.4682 0.0460 0.0962; neighbours 2 B at 1.41 Å, 1 Ca at 2.45 Å
O ×4 at 0.7013 0.0732 0.2172; neighbours 1 B at 1.36 Å, 3 Ca at 2.37–2.40 Å
Volume 107.4 Å³ per formula unit, formation energy -28.61 eV per formula unit

### Bi2P2O9
Space group Pnma (No. 62), 52 atoms in the conventional cell
Cell: a = 14.798 Å, b = 6.788 Å, c = 8.447 Å
Bi ×4 at 0.3829 0.7500 0.8619; neighbours 6 O at 1.99–2.15 Å
Bi ×4 at 0.5000 0.5000 0.5000; neighbours 6 O at 2.28–2.40 Å
P ×4 at 0.4419 0.2500 0.8528; neighbours 4 O at 1.53–1.56 Å
P ×4 at 0.2037 0.7500 0.9393; neighbours 4 O at 1.51–1.61 Å
O ×8 at 0.8503 0.0646 0.0338; neighbours 1 P at 1.51 Å, 1 Bi at 2.28 Å
O ×4 at 0.0012 0.2500 0.7993; neighbours 1 P at 1.56 Å, 2 Bi at 2.40 Å
O ×4 at 0.4591 0.7500 0.6680; neighbours 3 Bi at 1.99–2.29 Å
O ×4 at 0.2516 0.7500 0.7718; neighbours 1 P at 1.58 Å, 1 Bi at 2.09 Å
O ×8 at 0.8820 0.4336 0.6471; neighbours 1 P at 1.53 Å, 1 Bi at 2.15 Å
O ×4 at 0.4982 0.7500 0.9991; neighbours 1 P at 1.53 Å, 1 Bi at 2.06 Å
O ×4 at 0.2065 0.2500 0.5477; neighbours 1 P at 1.61 Å, 1 Bi at 2.05 Å
Volume 212.1 Å³ per formula unit, formation energy -21.78 eV per formula unit

* * *

# Polymorphs of CeH12N5F4 (±14 kJ/mol)

A) P4/ncc, 217.4 Å³ per formula unit, energy above the lowest 278.2 kJ/mol; a = 8.998 Å, c = 10.740 Å
   Ce: 4 F at 2.16 Å, 4 N at 2.59 Å
   H: 1 N at 1.01 Å
   N: 0 to 3 H at 1.01 Å, 0 to 1 Ce at 2.59 Å
   F: 1 Ce at 2.16 Å

B) P1, 189.4 Å³ per formula unit, energy above the lowest 0.0 kJ/mol; a = 7.318 Å, b = 8.168 Å, c = 12.709 Å, α = 93.7 °, β = 91.5 °, γ = 91.5 °
   Ce: 6 to 7 F at 2.27–2.59 Å, 2 N at 2.69–3.41 Å
   H: 1 N at 1.01–1.05 Å
   N: 2 to 4 H at 1.01–1.05 Å, 0 to 1 N at 1.44–1.47 Å, 0 to 1 Ce at 2.69–3.41 Å
   F: 1 to 2 Ce at 2.27–2.59 Å

* * *

# Polymorphs of BaCeInSbO6 (±7 meV/atom)

a) F-43m, 149.0 Å³ per formula unit, energy above the lowest 0 meV/atom; a = 8.416 Å
   Ba: 12 O at 2.98 Å
   Ce: 6 O at 2.22 Å
   Sb: 6 O at 1.99 Å
   O: 1 Sb at 1.99 Å, 1 Ce at 2.22 Å, 2 Ba at 2.98 Å

b) P1, 166.7 Å³ per formula unit, energy above the lowest 18 meV/atom; a = 7.967 Å, b = 8.652 Å, c = 9.677 Å, α = 88.7 °, β = 90.0 °, γ = 89.7 °
   Ba: 8 to 10 O at 2.47–3.26 Å
   Ce: 5 to 7 O at 2.00–3.24 Å
   In: 4 to 5 O at 2.01–2.33 Å
   Sb: 3 to 4 O at 1.95–2.33 Å
   O: 0 to 2 In at 2.01–2.33 Å, 1 Ce at 2.00–3.24 Å, 0 to 1 Sb at 1.95–2.33 Å, 0 to 2 Ba at 2.47–3.26 Å